## Crystal structures (computed, ±0.03 eV per atom)

### MgLa2Fe2Te2O12
Space group P1 (No. 1), 19 atoms in the conventional cell
Cell: a = 5.688 Å, b = 5.716 Å, c = 7.750 Å, α = 87.45 °, β = 87.72 °, γ = 78.80 °
La ×1 at 0.9402 0.0900 0.2378; neighbours 8 O at 2.32–3.39 Å
La ×1 at 0.5326 0.4534 0.7502; neighbours 9 O at 2.39–3.26 Å
Mg ×1 at 0.0156 0.9598 0.7217; neighbours 5 O at 2.05–2.27 Å
Fe ×1 at 0.0329 0.5551 0.0125; neighbours 5 O at 1.97–2.11 Å
Fe ×1 at 0.4551 0.9753 0.4830; neighbours 5 O at 1.97–2.20 Å
Te ×1 at 0.0334 0.5304 0.5057; neighbours 6 O at 1.87–1.94 Å
Te ×1 at 0.4778 0.9525 0.9943; neighbours 6 O at 1.90–1.96 Å
O ×1 at 0.3739 0.9350 0.7620; neighbours 1 Te at 1.93 Å, 1 Mg at 2.05 Å, 1 Fe at 2.20 Å, 2 La at 2.73–3.26 Å
O ×1 at 0.7519 0.0910 0.9118; neighbours 1 Te at 1.96 Å, 1 Mg at 2.11 Å, 2 La at 2.51–2.78 Å
O ×1 at 0.8891 0.2570 0.5708; neighbours 1 Te at 1.94 Å, 1 Mg at 2.05 Å, 2 La at 2.52–2.78 Å
O ×1 at 0.2807 0.2630 0.9991; neighbours 1 Te at 1.91 Å, 1 Fe at 1.97 Å, 2 La at 2.68–2.91 Å
O ×1 at 0.3421 0.3291 0.4944; neighbours 1 Te at 1.90 Å, 1 Fe at 2.00 Å, 1 La at 2.49 Å
O ×1 at 0.9669 0.4925 0.2750; neighbours 1 Te at 1.87 Å, 1 Fe at 2.08 Å, 2 La at 2.37–3.39 Å
O ×1 at 0.0924 0.5890 0.7432; neighbours 1 Te at 1.94 Å, 1 Mg at 2.08 Å, 1 Fe at 2.11 Å, 1 La at 2.48 Å
O ×1 at 0.7288 0.7283 0.5538; neighbours 1 Te at 1.91 Å, 1 Fe at 1.97 Å, 1 La at 2.52 Å
O ×1 at 0.6797 0.6455 0.9795; neighbours 1 Te at 1.91 Å, 1 Fe at 2.00 Å, 1 La at 2.39 Å
O ×1 at 0.1517 0.8222 0.4592; neighbours 1 Te at 1.93 Å, 1 Fe at 2.10 Å, 1 Mg at 2.27 Å, 1 La at 2.44 Å
O ×1 at 0.2098 0.8182 0.0716; neighbours 1 Te at 1.90 Å, 1 Fe at 2.04 Å, 1 La at 2.35 Å
O ×1 at 0.5661 0.9888 0.2247; neighbours 1 Te at 1.91 Å, 1 Fe at 2.08 Å, 1 La at 2.32 Å
Volume 246.8 Å³ per formula unit, formation energy -40.73 eV per formula unit

### MgLa2Fe2Te2O12
Space group P312 (No. 149), 19 atoms in the conventional cell
Cell: a = 5.258 Å, c = 10.860 Å
La ×2 at 0.6667 0.3333 0.2174; neighbours 6 O at 2.31–2.68 Å
Mg ×1 at 0.6667 0.3333 0.5000; neighbours 6 O at 2.06 Å
Fe ×1 at 0.3333 0.6667 0.0000; neighbours 6 O at 2.09 Å
Fe ×1 at 0.0000 0.0000 0.5000; neighbours 6 O at 2.15 Å
Te ×1 at 0.0000 0.0000 0.0000; neighbours 6 O at 1.92 Å
Te ×1 at 0.3333 0.6667 0.5000; neighbours 6 O at 1.94 Å
O ×6 at 0.2852 0.9765 0.1018; neighbours 1 Te at 1.92 Å, 1 Fe at 2.09 Å, 1 La at 2.31 Å
O ×6 at 0.6350 0.6526 0.5975; neighbours 1 Te at 1.94 Å, 1 Mg at 2.06 Å, 1 Fe at 2.15 Å, 1 La at 2.68 Å
Volume 260.0 Å³ per formula unit, formation energy -41.32 eV per formula unit

### MgLaFeTiO6
Space group Pc (No. 7), 20 atoms in the conventional cell
Cell: a = 5.311 Å, b = 5.466 Å, c = 9.283 Å, β = 124.94 °
La ×2 at 0.2436 0.7158 0.2511; neighbours 12 O at 2.33–3.22 Å
Mg ×2 at 0.7814 0.1971 0.2545; neighbours 6 O at 2.13–2.35 Å
Ti ×2 at 0.5012 0.2450 0.4997; neighbours 6 O at 1.90–2.01 Å
Fe ×2 at 0.0047 0.2518 0.0027; neighbours 6 O at 1.98–2.04 Å
O ×2 at 0.3863 0.7310 0.7540; neighbours 1 Ti at 2.00 Å, 1 Fe at 2.04 Å, 1 Mg at 2.13 Å, 2 La at 2.55–3.11 Å
O ×2 at 0.1390 0.5538 0.9425; neighbours 1 Fe at 2.00 Å, 1 Ti at 2.01 Å, 1 Mg at 2.17 Å, 2 La at 2.60–2.73 Å
O ×2 at 0.7454 0.5490 0.5586; neighbours 1 Ti at 1.98 Å, 1 Fe at 2.04 Å, 1 Mg at 2.21 Å, 2 La at 2.62–2.71 Å
O ×2 at 0.6688 0.2084 0.7449; neighbours 1 Ti at 1.92 Å, 1 Fe at 2.02 Å, 1 Mg at 2.28 Å, 2 La at 2.33–3.05 Å
O ×2 at 0.8170 0.0230 0.5495; neighbours 1 Ti at 1.90 Å, 1 Fe at 1.98 Å, 1 Mg at 2.35 Å, 2 La at 2.41–3.18 Å
O ×2 at 0.2127 0.0141 0.9425; neighbours 1 Ti at 1.92 Å, 1 Fe at 1.98 Å, 1 Mg at 2.25 Å, 2 La at 2.39–3.22 Å
Volume 110.5 Å³ per formula unit, formation energy -29.60 eV per formula unit

### MgLa2Fe2W2O12
Space group P1 (No. 1), 19 atoms in the conventional cell
Cell: a = 5.435 Å, b = 5.501 Å, c = 7.828 Å, α = 89.52 °, β = 89.59 °, γ = 88.11 °
La ×1 at 0.0436 0.0602 0.7247; neighbours 10 O at 2.38–3.14 Å
La ×1 at 0.5476 0.4463 0.2320; neighbours 11 O at 2.40–3.38 Å
Mg ×1 at 0.5407 0.9941 0.9811; neighbours 6 O at 1.99–2.17 Å
Fe ×1 at 0.0585 0.9780 0.2060; neighbours 5 O at 2.07–2.39 Å
Fe ×1 at 0.0418 0.5039 0.4830; neighbours 6 O at 2.00–2.31 Å
W ×1 at 0.5349 0.9754 0.4880; neighbours 6 O at 1.86–2.02 Å
W ×1 at 0.0450 0.5248 0.9764; neighbours 6 O at 1.85–2.10 Å
O ×1 at 0.1125 0.5679 0.2230; neighbours 1 W at 1.99 Å, 2 Fe at 2.10–2.27 Å, 2 La at 2.44–3.16 Å
O ×1 at 0.8561 0.2091 0.0406; neighbours 1 Fe at 2.10 Å, 1 W at 2.10 Å, 1 Mg at 2.17 Å, 2 La at 2.57–2.79 Å
O ×1 at 0.8283 0.1613 0.4185; neighbours 1 W at 1.99 Å, 2 Fe at 2.29 Å, 2 La at 2.60–2.72 Å
O ×1 at 0.7464 0.6947 0.0227; neighbours 1 W at 1.88 Å, 1 Mg at 1.99 Å, 1 La at 2.40 Å
O ×1 at 0.7259 0.6949 0.4469; neighbours 1 W at 1.86 Å, 1 Fe at 2.00 Å, 1 La at 2.41 Å
O ×1 at 0.6116 0.9990 0.7197; neighbours 1 W at 1.87 Å, 1 Mg at 2.08 Å, 2 La at 2.38–3.09 Å
O ×1 at 0.4347 0.9987 0.2398; neighbours 1 W at 2.02 Å, 1 Fe at 2.07 Å, 1 Mg at 2.10 Å, 2 La at 2.56–3.08 Å
O ×1 at 0.3358 0.2714 0.5072; neighbours 1 W at 1.93 Å, 1 Fe at 2.02 Å, 2 La at 2.61 Å
O ×1 at 0.3149 0.3049 0.9629; neighbours 1 W at 1.87 Å, 1 Mg at 2.08 Å, 2 La at 2.60–2.77 Å
O ×1 at 0.2525 0.8002 0.5250; neighbours 1 W at 1.86 Å, 1 Fe at 2.05 Å, 2 La at 2.38–3.38 Å
O ×1 at 0.2203 0.8102 0.9468; neighbours 1 W at 1.87 Å, 1 Mg at 2.06 Å, 1 Fe at 2.39 Å, 1 La at 2.39 Å
O ×1 at 0.9749 0.4960 0.7471; neighbours 1 W at 1.85 Å, 1 Fe at 2.10 Å, 2 La at 2.42–3.14 Å
Volume 233.9 Å³ per formula unit, formation energy -49.11 eV per formula unit

### La7SmMn7FeO24
Space group P1 (No. 1), 40 atoms in the conventional cell
Cell: a = 7.776 Å, b = 7.796 Å, c = 7.898 Å, α = 90.76 °, β = 90.97 °, γ = 90.23 °
La ×1 at 0.7334 0.2482 0.2775; neighbours 12 O at 2.41–3.39 Å
La ×1 at 0.2233 0.2511 0.2645; neighbours 10 O at 2.37–3.11 Å
La ×1 at 0.7255 0.2503 0.7673; neighbours 12 O at 2.39–3.32 Å
La ×1 at 0.2336 0.2491 0.7708; neighbours 12 O at 2.41–3.36 Å
La ×1 at 0.2783 0.7502 0.2345; neighbours 12 O at 2.40–3.34 Å
La ×1 at 0.7718 0.7487 0.7337; neighbours 12 O at 2.37–3.33 Å
La ×1 at 0.2675 0.7520 0.7255; neighbours 12 O at 2.40–3.37 Å
Sm ×1 at 0.7702 0.7512 0.2190; neighbours 10 O at 2.34–3.26 Å
Mn ×1 at 0.5013 0.9993 0.0015; neighbours 6 O at 1.92–2.13 Å
Mn ×1 at 0.9973 0.9985 0.4977; neighbours 6 O at 1.90–2.08 Å
Mn ×1 at 0.5013 0.9987 0.4997; neighbours 6 O at 1.91–2.13 Å
Mn ×1 at 0.0007 0.5011 0.0009; neighbours 6 O at 1.92–2.15 Å
Mn ×1 at 0.5024 0.5010 0.0016; neighbours 6 O at 1.90–2.07 Å
Mn ×1 at 0.9977 0.5020 0.4987; neighbours 6 O at 1.89–2.11 Å
Mn ×1 at 0.4998 0.5002 0.4993; neighbours 6 O at 1.89–2.17 Å
Fe ×1 at 0.0001 0.9990 0.9999; neighbours 6 O at 2.00–2.03 Å
O ×1 at 0.9735 0.2539 0.9600; neighbours 1 Mn at 1.96 Å, 1 Fe at 2.03 Å, 4 La at 2.44–3.15 Å
O ×1 at 0.5429 0.2413 0.0338; neighbours 2 Mn at 1.93–2.07 Å, 4 La at 2.41–3.15 Å
O ×1 at 0.0428 0.2377 0.5274; neighbours 2 Mn at 1.91–2.11 Å, 4 La at 2.41–3.14 Å
O ×1 at 0.4677 0.2636 0.4488; neighbours 2 Mn at 1.90–2.13 Å, 4 La at 2.37–3.19 Å
O ×1 at 0.0263 0.7464 0.0453; neighbours 1 Mn at 1.95 Å, 1 Fe at 2.02 Å, 1 Sm at 2.44 Å, 3 La at 2.44–3.17 Å
O ×1 at 0.4584 0.7586 0.9675; neighbours 2 Mn at 1.92–2.06 Å, 3 La at 2.40–3.08 Å, 1 Sm at 3.11 Å
O ×1 at 0.9448 0.7619 0.4628; neighbours 2 Mn at 1.90–2.09 Å, 1 Sm at 2.34 Å, 3 La at 2.55–3.23 Å
O ×1 at 0.5272 0.7357 0.5515; neighbours 2 Mn at 1.89–2.11 Å, 3 La at 2.37–3.14 Å, 1 Sm at 3.26 Å
O ×1 at 0.9630 0.0362 0.2480; neighbours 1 Fe at 2.00 Å, 1 Mn at 2.01 Å, 3 La at 2.45–3.32 Å, 1 Sm at 2.68 Å
O ×1 at 0.5478 0.9505 0.2626; neighbours 2 Mn at 1.95–2.13 Å, 1 Sm at 2.36 Å, 2 La at 2.61–2.73 Å
O ×1 at 0.0335 0.9603 0.7501; neighbours 1 Fe at 2.01 Å, 1 Mn at 2.03 Å, 4 La at 2.45–3.30 Å
O ×1 at 0.4614 0.0421 0.7387; neighbours 2 Mn at 1.94–2.12 Å, 4 La at 2.42–3.33 Å
O ×1 at 0.9595 0.4639 0.2640; neighbours 2 Mn at 1.89–2.13 Å, 3 La at 2.43–3.34 Å, 1 Sm at 2.71 Å
O ×1 at 0.5450 0.5493 0.2353; neighbours 2 Mn at 1.90–2.16 Å, 1 Sm at 2.36 Å, 2 La at 2.60–2.79 Å
O ×1 at 0.0364 0.5403 0.7344; neighbours 2 Mn at 1.90–2.15 Å, 4 La at 2.44–3.32 Å
O ×1 at 0.4647 0.4572 0.7669; neighbours 2 Mn at 1.90–2.17 Å, 4 La at 2.42–3.31 Å
O ×1 at 0.7480 0.9586 0.9674; neighbours 1 Mn at 1.97 Å, 1 Fe at 2.00 Å, 3 La at 2.46–3.31 Å, 1 Sm at 2.58 Å
O ×1 at 0.2535 0.0362 0.0362; neighbours 1 Mn at 1.97 Å, 1 Fe at 2.01 Å, 4 La at 2.46–3.29 Å
O ×1 at 0.7403 0.0444 0.5408; neighbours 2 Mn at 1.91–2.06 Å, 3 La at 2.39–2.79 Å
O ×1 at 0.2588 0.9579 0.4609; neighbours 2 Mn at 1.93–2.08 Å, 4 La at 2.40–3.33 Å
O ×1 at 0.7589 0.5402 0.9643; neighbours 2 Mn at 1.92–2.04 Å, 3 La at 2.46–3.39 Å, 1 Sm at 2.58 Å
O ×1 at 0.2435 0.4649 0.0396; neighbours 2 Mn at 1.93–2.06 Å, 4 La at 2.46–3.37 Å
O ×1 at 0.7461 0.4590 0.5404; neighbours 2 Mn at 1.97–2.02 Å, 3 La at 2.44–2.71 Å
O ×1 at 0.2517 0.5391 0.4612; neighbours 2 Mn at 1.97–2.02 Å, 4 La at 2.46–3.36 Å
Volume 478.7 Å³ per formula unit, formation energy -118.88 eV per formula unit

### La7SmMn7FeO20
Space group P1 (No. 1), 144 atoms in the conventional cell
Cell: a = 11.220 Å, b = 11.643 Å, c = 17.661 Å, α = 109.17 °, β = 107.78 °, γ = 90.23 °
La: neighbours 7 to 8 O at 2.31–3.41 Å
Sm: neighbours 6 to 7 O at 2.25–3.20 Å
Mn: neighbours 4 to 6 O at 1.98–2.34 Å
Fe: neighbours 6 O at 2.00–2.36 Å
O: neighbours 0 to 2 Mn at 1.98–2.34 Å, 1 to 4 La at 2.31–3.41 Å, 0 to 2 Fe at 2.00–2.36 Å, 0 to 2 Sm at 2.25–3.20 Å
Volume 515.3 Å³ per formula unit, formation energy -103.35 eV per formula unit